Crystal structures (computed, from a machine-learned potential, ±0.7 kcal/mol per atom)

### YbBr2
Space group Pnnm (No. 58), 6 atoms in the conventional cell
Cell: a = 6.514 Å, b = 6.932 Å, c = 4.346 Å
Yb ×2 at 0.5000 0.0000 0.5000; neighbours 6 Br at 2.90 Å
Br ×4 at 0.7549 0.6554 0.5000; neighbours 3 Yb at 2.90 Å
Volume 98.1 Å³ per formula unit, formation energy -155 kcal/mol

---

### Na2LiCuP2O7
Space group C2 (No. 5), 52 atoms in the conventional cell
Cell: a = 13.999 Å, b = 5.579 Å, c = 8.739 Å, β = 109.81 °
Na ×4 at 0.7983 0.8875 0.9430; neighbours 7 O at 2.22–3.00 Å
Na ×4 at 0.8007 0.2021 0.5605; neighbours 6 O at 2.24–3.00 Å
Li ×4 at 0.8328 0.1155 0.2664; neighbours 5 O at 1.99–2.38 Å
Cu ×4 at 0.5105 0.4252 0.2034; neighbours 2 O at 1.85 Å
P ×4 at 0.6114 0.8425 0.0667; neighbours 4 O at 1.50–1.61 Å
P ×4 at 0.6075 0.1621 0.6170; neighbours 4 O at 1.51–1.60 Å
O ×4 at 0.6397 0.7429 0.9269; neighbours 1 P at 1.51 Å, 1 Li at 1.99 Å, 2 Na at 2.30–2.32 Å
O ×4 at 0.6063 0.6355 0.1789; neighbours 1 P at 1.53 Å, 1 Cu at 1.85 Å, 2 Na at 2.24–2.41 Å
O ×4 at 0.6768 0.9471 0.6387; neighbours 1 P at 1.51 Å, 1 Li at 2.05 Å, 3 Na at 2.32–2.65 Å
O ×4 at 0.6826 0.0342 0.1610; neighbours 1 P at 1.50 Å, 1 Li at 2.04 Å, 3 Na at 2.22–3.00 Å
O ×4 at 0.5964 0.2441 0.7771; neighbours 1 P at 1.53 Å, 1 Cu at 1.86 Å, 1 Li at 2.38 Å, 1 Na at 2.52 Å
O ×4 at 0.6403 0.3740 0.5381; neighbours 1 P at 1.52 Å, 1 Li at 2.11 Å, 2 Na at 2.29–2.39 Å
O ×2 at 0.5000 0.9611 0.0000; neighbours 2 P at 1.61 Å
O ×2 at 0.5000 0.0641 0.5000; neighbours 2 P at 1.60 Å
Volume 160.5 Å³ per formula unit, formation energy -691 kcal/mol

---

### Rb2KCrF6
Space group Fm-3m (No. 225), 40 atoms in the conventional cell
Cell: a = 8.758 Å
K ×4 at 0.0000 0.0000 0.0000; neighbours 6 F at 2.48 Å
Rb ×8 at 0.2500 0.7500 0.2500; neighbours 12 F at 3.11 Å
Cr ×4 at 0.5000 0.0000 0.0000; neighbours 6 F at 1.90 Å
F ×24 at 0.0000 0.0000 0.2828; neighbours 1 Cr at 1.90 Å, 1 K at 2.48 Å, 4 Rb at 3.11 Å
Volume 167.9 Å³ per formula unit, formation energy -716 kcal/mol
Same arrangement of atoms: Cs2NaInH6, Rb2TlGaBr6, Eu2BiSbO6, Sr2YCrO6

---

### Ti11O14
Space group P-1 (No. 2), 25 atoms in the conventional cell
Cell: a = 5.048 Å, b = 5.074 Å, c = 10.606 Å, α = 85.98 °, β = 76.27 °, γ = 70.34 °
Ti ×2 at 0.6949 0.0069 0.0659; neighbours 6 O at 2.02–2.19 Å, 2 Ti at 2.69–2.74 Å
Ti ×2 at 0.4275 0.9870 0.6429; neighbours 6 O at 2.01–2.10 Å, 3 Ti at 2.72–2.90 Å
Ti ×2 at 0.3754 0.5159 0.7693; neighbours 6 O at 2.00–2.17 Å, 3 Ti at 2.68–2.83 Å
Ti ×2 at 0.7724 0.5138 0.9190; neighbours 6 O at 2.01–2.11 Å, 3 Ti at 2.74–2.83 Å
Ti ×1 at 0.0000 0.0000 0.5000; neighbours 6 O at 2.03–2.07 Å, 2 Ti at 2.90 Å
Ti ×2 at 0.0916 0.4953 0.3541; neighbours 6 O at 2.03–2.11 Å, 3 Ti at 2.68–2.81 Å
O ×2 at 0.2467 0.2516 0.5027; neighbours 5 Ti at 2.07–2.11 Å
O ×2 at 0.1179 0.2576 0.7834; neighbours 5 Ti at 2.07–2.19 Å
O ×2 at 0.3212 0.7536 0.3620; neighbours 4 Ti at 2.00–2.10 Å
O ×2 at 0.1688 0.7537 0.6408; neighbours 4 Ti at 2.00–2.10 Å
O ×2 at 0.9515 0.2641 0.0652; neighbours 5 Ti at 2.11–2.17 Å
O ×2 at 0.5320 0.2654 0.9196; neighbours 5 Ti at 2.02–2.10 Å
O ×2 at 0.6147 0.7774 0.7837; neighbours 5 Ti at 2.01–2.11 Å
Volume 248.6 Å³ per formula unit, formation energy -1702 kcal/mol